## Crystal structures of LiVS2O8 (computed, ±1.9 kcal/mol)

1) P1, 146.2 Å³ per formula unit, relative energy 1.1 kcal/mol
   Li: 4 to 6 O at 1.89–2.41 Å
   V: 6 O at 1.92–2.08 Å
   S: 4 O at 1.43–1.51 Å
   O: 1 S at 1.43–1.51 Å, 0 to 1 V at 1.92–2.08 Å, 0 to 2 Li at 1.89–2.41 Å

2) P1, 135.7 Å³ per formula unit, relative energy 0.0 kcal/mol
   Li: 5 to 6 O at 1.89–2.49 Å
   V: 6 O at 1.93–2.08 Å
   S: 4 O at 1.41–1.53 Å
   O: 1 S at 1.41–1.53 Å, 0 to 1 V at 1.93–2.08 Å, 0 to 2 Li at 1.89–2.49 Å

* * *

## Crystal structures of LiVS3O12 (±11 kJ/mol)

A) P1, 231.2 Å³ per formula unit, relative energy 60.6 kJ/mol; a = 8.043 Å, b = 8.319 Å, c = 8.698 Å, α = 110.4 °, β = 110.0 °, γ = 105.1 °
   Li: 4 to 5 O at 1.92–2.23 Å
   V: 6 O at 1.70–2.04 Å
   S: 4 O at 1.41–1.69 Å
   O: 1 S at 1.41–1.69 Å, 0 to 1 V at 1.70–2.04 Å, 0 to 1 Li at 1.92–2.23 Å
B) P1, 238.4 Å³ per formula unit, relative energy 0.0 kJ/mol; a = 7.351 Å, b = 8.626 Å, c = 9.065 Å, α = 63.7 °, β = 69.2 °, γ = 88.1 °
   Li: 4 O at 1.87–2.21 Å
   V: 6 O at 1.56–2.25 Å
   S: 4 O at 1.41–1.91 Å
   O: 0 to 2 S at 1.41–1.91 Å, 0 to 1 V at 1.56–2.25 Å, 0 to 1 Li at 1.87–2.21 Å

* * *

## Crystal structures of LiVSi3O8 (±8 kJ/mol)

a) P2_1/c, 145.7 Å³ per formula unit, relative energy 1.1 kJ/mol; a = 7.020 Å, b = 12.590 Å, c = 7.503 Å, β = 118.5 °
   Li: 4 O at 1.94–2.18 Å
   V: 6 O at 1.95–2.17 Å
   Si: 4 O at 1.59–1.67 Å
   O: 1 to 2 Si at 1.59–1.67 Å, 0 to 1 Li at 1.94–2.18 Å, 0 to 2 V at 1.95–2.17 Å
b) P-1, 155.8 Å³ per formula unit, relative energy 1.0 kJ/mol; a = 6.882 Å, b = 7.177 Å, c = 7.839 Å, α = 114.2 °, β = 111.7 °, γ = 96.5 °
   Li: 4 O at 1.91–2.10 Å
   V: 5 O at 1.86–2.54 Å
   Si: 4 O at 1.58–1.65 Å
   O: 1 to 2 Si at 1.58–1.65 Å, 0 to 1 V at 1.86–2.54 Å, 0 to 1 Li at 1.91–2.10 Å
c) P-1, 156.2 Å³ per formula unit, relative energy 0.0 kJ/mol; a = 7.002 Å, b = 7.317 Å, c = 7.524 Å, α = 116.0 °, β = 110.8 °, γ = 93.8 °
   Li: 4 O at 1.92–2.11 Å
   V: 4 O at 1.88–1.91 Å
   Si: 4 O at 1.60–1.65 Å
   O: 1 to 2 Si at 1.60–1.65 Å, 0 to 1 V at 1.88–1.91 Å, 0 to 1 Li at 1.92–2.11 Å